Ir3Z8 (R-3), Z = S, Se and Te (computed, ±0.03 eV/atom)

| compound | a (Å) | c (Å) | volume per formula unit (Å³) | shortest distance from Z (Å) | formation energy (eV/atom) |
| --- | --- | --- | --- | --- | --- |
| Ir3S8 | 7.924 | 9.870 | 178.9 | 2.12 | −0.407 |
| Ir3Se8 | 8.410 | 10.292 | 210.1 | 2.43 | −0.351 |
| Ir3Te8 | 9.087 | 11.013 | 262.5 | 2.65 | −0.297 |

IrG2 (P2_1/c), G = P, As and Sb (±0.05 eV per atom)

| compound | a (Å) | b (Å) | c (Å) | β (°) | volume per formula unit (Å³) | shortest distance from G (Å) | formation energy (eV per formula unit) |
| --- | --- | --- | --- | --- | --- | --- | --- |
| IrP2 | 5.733 | 5.781 | 5.837 | 111.5 | 45.0 | 2.22 | -2.28 |
| IrAs2 | 6.043 | 6.062 | 6.144 | 113.1 | 51.8 | 2.42 | -1.63 |
| IrSb2 | 6.585 | 6.536 | 6.680 | 115.0 | 65.1 | 2.60 | -1.33 |

IrJ3 (Im-3), J = P, As and Sb

| compound | a (Å) | volume per formula unit (Å³) | energy of formation (eV per formula unit) |
| --- | --- | --- | --- |
| IrP3 | 7.998 | 63.9 | -2.76 |
| IrAs3 | 8.456 | 75.6 | -1.91 |
| IrSb3 | 9.237 | 98.5 | -1.58 |

IrAsJ (P2_13), J = S, Se and Te (±3 kJ/mol per atom)

compound  a (Å)  volume per formula unit (Å³)  J–As distance (Å)  energy of formation (kJ/mol)
IrAsS     5.770  48.0                          2.30               -198
IrAsSe    5.923  51.9                          2.43               -178
IrAsTe    6.150  58.1                          2.60               -149